## Relaxed crystal structures (calculated, machine-learned potential, ±0.07 eV/atom)

PuC2
Space group I4/mmm (No. 139), 6 atoms in the conventional cell
Cell: a = 3.663 Å, c = 6.179 Å
Pu ×2; neighbours 10 C at 2.43–2.67 Å, 12 Pu at 3.66–4.03 Å
C ×4; neighbours 1 C at 1.31 Å, 5 Pu at 2.43–2.67 Å
Volume 41.5 Å³ per formula unit, formation energy -0.211 eV/atom
Same arrangement of atoms: SmC2, NdC2, TmC2, PaC2

PuC
Space group Fm-3m (No. 225), 8 atoms in the conventional cell
Cell: a = 4.988 Å
Pu ×4; neighbours 6 C at 2.49 Å, 12 Pu at 3.53 Å
C ×4; neighbours 6 Pu at 2.49 Å
Volume 31.0 Å³ per formula unit, formation energy -0.234 eV/atom
Same arrangement of atoms: ScAs, PrP, LuTe, CeAs

Pu2C3
Space group I-43d (No. 220), 40 atoms in the conventional cell
Cell: a = 8.152 Å
Pu ×16; neighbours 9 C at 2.48–2.80 Å, 11 Pu at 3.36–3.71 Å
C ×24; neighbours 1 C at 1.38 Å, 6 Pu at 2.48–2.80 Å
Volume 67.7 Å³ per formula unit, formation energy -0.283 eV/atom
Same arrangement of atoms: Ce2C3, Y2C3, Pr2C3, Dy2C3

PuRh3C
Space group Pm-3m (No. 221), 5 atoms in the conventional cell
Cell: a = 4.164 Å
Pu ×1; neighbours 12 Rh at 2.94 Å, 6 Pu at 4.16 Å
Rh ×3; neighbours 2 C at 2.08 Å, 4 Pu at 2.94 Å, 8 Rh at 2.94 Å
C ×1; neighbours 6 Rh at 2.08 Å
Volume 72.2 Å³ per formula unit, formation energy -0.302 eV/atom
Same arrangement of atoms: ScPt3C, DyPd3B, ScRu3C